Crystal structures (computed, ±0.7 kcal/mol per atom)

NbS2
Space group R-3m (No. 166), 9 atoms in the conventional cell
Cell: a = 3.346 Å, c = 17.927 Å
Nb ×3 at 0.6667 0.3333 0.3333; neighbours 6 S at 2.47 Å
S ×6 at 0.6667 0.3333 0.0858; neighbours 3 Nb at 2.47 Å
Volume 57.9 Å³ per formula unit, formation energy -77 kcal/mol
Same arrangement of atoms: VS2, NiI2, ZnI2, TaS2

NbS2
Space group P-3m1 (No. 164), 3 atoms in the conventional cell
Cell: a = 3.349 Å, c = 5.822 Å
Nb ×1 at 0.0000 0.0000 0.5000; neighbours 6 S at 2.47 Å
S ×2 at 0.3333 0.6667 0.7638; neighbours 3 Nb at 2.47 Å
Volume 56.5 Å³ per formula unit, formation energy -77 kcal/mol
Same arrangement of atoms: TaSe2, TiI2, VS2

NbS2
Space group P6_3/mmc (No. 194), 6 atoms in the conventional cell
Cell: a = 3.315 Å, c = 11.849 Å
Nb ×2 at 0.0000 0.0000 0.7500; neighbours 6 S at 2.47 Å
S ×4 at 0.3333 0.6667 0.3815; neighbours 3 Nb at 2.47 Å
Volume 56.4 Å³ per formula unit, formation energy -80 kcal/mol
Same arrangement of atoms: LaBr2, TaSe2, NbSe2, TaS2

* * *

Nb3S5
Space group P1 (No. 1), 32 atoms in the conventional cell
Cell: a = 7.803 Å, b = 8.807 Å, c = 9.129 Å, α = 93.97 °, β = 94.51 °, γ = 113.58 °
Nb ×1 at 0.0073 0.0046 0.9992; neighbours 6 S at 2.47–2.52 Å
Nb ×1 at 0.6046 0.4028 0.5966; neighbours 6 S at 2.46–2.51 Å
Nb ×1 at 0.5031 0.0005 0.5047; neighbours 6 S at 2.39–2.50 Å
Nb ×1 at 0.2053 0.8011 0.1977; neighbours 6 S at 2.45–2.51 Å
Nb ×1 at 0.0982 0.4021 0.0994; neighbours 6 S at 2.40–2.49 Å
Nb ×1 at 0.8005 0.1997 0.8001; neighbours 6 S at 2.45–2.50 Å
Nb ×1 at 0.7046 0.7997 0.6967; neighbours 6 S at 2.47–2.52 Å
Nb ×1 at 0.4095 0.6050 0.3986; neighbours 6 S at 2.46–2.51 Å
Nb ×1 at 0.2995 0.1996 0.2915; neighbours 6 S at 2.42–2.51 Å
Nb ×1 at 0.8947 0.5931 0.9001; neighbours 6 S at 2.40–2.50 Å
Nb ×1 at 0.8630 0.6949 0.3979; neighbours 6 S at 2.35–2.53 Å
Nb ×1 at 0.4550 0.0892 0.9957; neighbours 6 S at 2.35–2.55 Å
S ×1 at 0.0724 0.5491 0.3318; neighbours 4 Nb at 2.47–2.53 Å
S ×1 at 0.4011 0.6528 0.1347; neighbours 3 Nb at 2.45–2.48 Å
S ×1 at 0.6688 0.9455 0.9283; neighbours 4 Nb at 2.48–2.55 Å
S ×1 at 0.5645 0.5470 0.8246; neighbours 3 Nb at 2.47 Å
S ×1 at 0.0017 0.0546 0.7360; neighbours 3 Nb at 2.47 Å
S ×1 at 0.9126 0.6496 0.6465; neighbours 4 Nb at 2.36–2.52 Å
S ×1 at 0.2733 0.3520 0.5246; neighbours 3 Nb at 2.46–2.50 Å
S ×1 at 0.1678 0.9507 0.4291; neighbours 4 Nb at 2.49–2.52 Å
S ×1 at 0.5963 0.4420 0.3263; neighbours 4 Nb at 2.37–2.51 Å
S ×1 at 0.5095 0.0521 0.2473; neighbours 4 Nb at 2.37–2.50 Å
S ×1 at 0.8676 0.7501 0.1303; neighbours 4 Nb at 2.50–2.52 Å
S ×1 at 0.7624 0.3454 0.0328; neighbours 4 Nb at 2.46–2.53 Å
S ×1 at 0.1900 0.8359 0.9293; neighbours 4 Nb at 2.35–2.52 Å
S ×1 at 0.0969 0.4496 0.8376; neighbours 3 Nb at 2.45 Å
S ×1 at 0.4650 0.1500 0.7295; neighbours 4 Nb at 2.46–2.52 Å
S ×1 at 0.3708 0.7457 0.6297; neighbours 3 Nb at 2.47 Å
S ×1 at 0.8028 0.2535 0.5398; neighbours 3 Nb at 2.46–2.48 Å
S ×1 at 0.7044 0.8693 0.4362; neighbours 4 Nb at 2.35–2.51 Å
S ×1 at 0.9678 0.1475 0.2284; neighbours 3 Nb at 2.45–2.49 Å
S ×1 at 0.2974 0.2668 0.0292; neighbours 4 Nb at 2.36–2.51 Å
Volume 142.4 Å³ per formula unit, formation energy -238 kcal/mol

Nb5S8
Space group P312 (No. 149), 39 atoms in the conventional cell
Cell: a = 5.738 Å, c = 24.736 Å
Nb ×2 at 0.3333 0.6667 0.3732; neighbours 6 S at 2.47–2.50 Å
Nb ×2 at 0.3333 0.6667 0.8826; neighbours 6 S at 2.46–2.50 Å
Nb ×2 at 0.0000 0.0000 0.3718; neighbours 6 S at 2.47–2.50 Å
Nb ×2 at 0.0000 0.0000 0.8817; neighbours 6 S at 2.46–2.48 Å
Nb ×2 at 0.6667 0.3333 0.3726; neighbours 6 S at 2.47 Å
Nb ×2 at 0.6667 0.3333 0.8817; neighbours 6 S at 2.46–2.48 Å
Nb ×2 at 0.3333 0.6667 0.2440; neighbours 6 S at 2.45–2.50 Å
Nb ×1 at 0.0000 0.0000 0.5000; neighbours 6 S at 2.49 Å
S ×6 at 0.6678 0.6668 0.1824; neighbours 4 Nb at 2.45–2.50 Å
S ×6 at 0.6683 0.6656 0.6913; neighbours 4 Nb at 2.47–2.50 Å
S ×6 at 0.6649 0.6641 0.5637; neighbours 4 Nb at 2.47–2.50 Å
S ×6 at 0.6686 0.6666 0.0555; neighbours 3 Nb at 2.46 Å
Volume 235.1 Å³ per formula unit, formation energy -379 kcal/mol

NbSeS
Space group P-3m1 (No. 164), 6 atoms in the conventional cell
Cell: a = 3.378 Å, c = 12.232 Å
Nb ×2 at 0.0000 0.0000 0.2643; neighbours 3 S at 2.46 Å, 3 Se at 2.60 Å
Se ×2 at 0.3333 0.6667 0.8758; neighbours 3 Nb at 2.60 Å
S ×2 at 0.6667 0.3333 0.3875; neighbours 3 Nb at 2.46 Å
Volume 60.4 Å³ per formula unit, formation energy -73 kcal/mol

Nb5Se2S2
Space group C2/m (No. 12), 18 atoms in the conventional cell
Cell: a = 13.607 Å, b = 3.375 Å, c = 9.489 Å, β = 133.17 °
Nb ×2 at 0.5000 0.5000 0.0000; neighbours 2 S at 2.68 Å, 8 Nb at 2.84 Å, 2 Se at 2.85 Å
Nb ×4 at 0.8715 0.5000 0.0736; neighbours 3 S at 2.48–2.56 Å, 2 Se at 2.64 Å, 2 Nb at 2.84 Å
Nb ×4 at 0.6957 0.0000 0.3213; neighbours 2 S at 2.52 Å, 3 Se at 2.61–2.70 Å, 2 Nb at 2.85 Å
Se ×4 at 0.9454 0.0000 0.6519; neighbours 6 Nb at 2.61–2.85 Å
S ×4 at 0.7645 0.5000 0.2045; neighbours 6 Nb at 2.48–2.68 Å
Volume 158.9 Å³ per formula unit, formation energy -194 kcal/mol

SnNb3S6
Space group P6_322 (No. 182), 20 atoms in the conventional cell
Cell: a = 5.763 Å, c = 14.338 Å
Nb ×4 at 0.3333 0.6667 0.9991; neighbours 6 S at 2.46–2.49 Å
Nb ×2 at 0.0000 0.0000 0.0000; neighbours 6 S at 2.47 Å
Sn ×2 at 0.3333 0.6667 0.2500; neighbours 6 S at 2.80 Å
S ×12 at 0.6685 0.6674 0.3913; neighbours 3 Nb at 2.46–2.49 Å, 1 Sn at 2.80 Å
Volume 206.2 Å³ per formula unit, formation energy -267 kcal/mol

SnNb3S6
Space group P6_3/mcm (No. 193), 20 atoms in the conventional cell
Cell: a = 5.763 Å, c = 14.318 Å
Nb ×2 at 0.0000 0.0000 0.2500; neighbours 6 S at 2.49 Å
Nb ×4 at 0.3333 0.6667 0.2500; neighbours 6 S at 2.47 Å
Sn ×2 at 0.0000 0.0000 0.5000; neighbours 6 S at 2.80 Å
S ×12 at 0.3360 0.0000 0.1411; neighbours 3 Nb at 2.47–2.49 Å, 1 Sn at 2.80 Å
Volume 205.9 Å³ per formula unit, formation energy -267 kcal/mol
Same arrangement of atoms: PbTa3S6, SnTa3S6, PbNb3S6

Ta6Nb3Te2S3
Space group P2_1/m (No. 11), 28 atoms in the conventional cell
Cell: a = 12.236 Å, b = 3.409 Å, c = 13.545 Å, β = 112.38 °
Ta ×2 at 0.6648 0.2500 0.2796; neighbours 4 S at 2.46–3.06 Å, 3 Ta at 2.86–3.34 Å
Ta ×2 at 0.2488 0.2500 0.1877; neighbours 4 Te at 2.85 Å, 7 Ta at 2.85–3.41 Å, 2 Nb at 3.42–3.53 Å
Ta ×2 at 0.4798 0.2500 0.4082; neighbours 14 Ta at 2.83–3.41 Å
Ta ×2 at 0.5467 0.2500 0.7659; neighbours 1 S at 2.69 Å, 4 Ta at 2.83–2.89 Å, 2 Nb at 2.86 Å, 1 Te at 3.08 Å
Ta ×2 at 0.7183 0.2500 0.6348; neighbours 1 S at 2.61 Å, 7 Ta at 2.84–3.33 Å, 1 Te at 3.05 Å
Ta ×2 at 0.3218 0.2500 0.5468; neighbours 2 S at 2.50 Å, 7 Ta at 2.84–3.17 Å
Nb ×2 at 0.0955 0.2500 0.5890; neighbours 5 S at 2.50–2.90 Å
Nb ×2 at 0.4431 0.2500 0.0613; neighbours 3 S at 2.48–2.52 Å, 2 Te at 2.86 Å, 3 Ta at 2.86–3.42 Å
Nb ×2 at 0.0773 0.2500 0.3460; neighbours 3 S at 2.46 Å, 2 Te at 2.90 Å, 1 Ta at 3.53 Å
Te ×2 at 0.9454 0.2500 0.8339; neighbours 3 Ta at 2.85–3.05 Å, 2 Nb at 2.90 Å
Te ×2 at 0.7573 0.2500 0.9828; neighbours 3 Ta at 2.85–3.08 Å, 2 Nb at 2.86 Å
S ×2 at 0.8394 0.2500 0.5121; neighbours 5 Nb at 2.48–2.90 Å, 4 Ta at 2.50–3.06 Å
S ×2 at 0.3940 0.2500 0.8658; neighbours 3 Nb at 2.48–2.52 Å, 3 Ta at 2.49–2.69 Å
S ×2 at 0.8596 0.2500 0.2654; neighbours 1 Ta at 2.46 Å, 3 Nb at 2.46–2.50 Å
Volume 261.3 Å³ per formula unit, formation energy -209 kcal/mol

TiNb3S6
Space group P6_322 (No. 182), 20 atoms in the conventional cell
Cell: a = 5.734 Å, c = 12.426 Å
Ti ×2 at 0.6667 0.3333 0.7500; neighbours 6 S at 2.45 Å
Nb ×2 at 0.0000 0.0000 0.0000; neighbours 6 S at 2.47 Å
Nb ×4 at 0.6667 0.3333 0.4984; neighbours 6 S at 2.47–2.50 Å
S ×12 at 0.3313 0.9990 0.8729; neighbours 1 Ti at 2.45 Å, 3 Nb at 2.47–2.50 Å
Volume 176.9 Å³ per formula unit, formation energy -330 kcal/mol
Same arrangement of atoms: MnNb3S6, CrTa3S6, CrNb3Se6, RhNb3Se6